Crystal structures (computed, ±0.05 eV per atom)

Na3CoO3
Space group P2_1/c (No. 14), 28 atoms in the conventional cell
Cell: a = 5.975 Å, b = 5.681 Å, c = 12.216 Å, β = 116.22 °
Na ×4 at 0.2640 0.5134 0.6199; neighbours 6 O at 2.27–2.79 Å
Na ×4 at 0.3179 0.0152 0.5966; neighbours 6 O at 2.47–2.77 Å
Na ×4 at 0.9137 0.5835 0.1780; neighbours 5 O at 2.17–2.95 Å
Co ×4 at 0.6918 0.1347 0.0926; neighbours 4 O at 1.79–1.95 Å
O ×4 at 0.3307 0.7749 0.7713; neighbours 1 Co at 1.80 Å, 6 Na at 2.27–2.73 Å
O ×4 at 0.6153 0.8035 0.0500; neighbours 2 Co at 1.92–1.95 Å, 5 Na at 2.17–2.79 Å
O ×4 at 0.0504 0.7526 0.4276; neighbours 1 Co at 1.79 Å, 6 Na at 2.28–2.95 Å
Volume 93.0 Å³ per formula unit, formation energy -10.44 eV per formula unit

---

Li3Fe3SiO8
Space group P2/m (No. 10), 15 atoms in the conventional cell
Cell: a = 5.004 Å, b = 5.740 Å, c = 5.068 Å, β = 108.40 °
Li ×1 at 0.0000 0.5000 0.5000; neighbours 6 O at 2.02–2.28 Å
Li ×2 at 0.5000 0.7658 0.5000; neighbours 6 O at 2.06–2.19 Å
Fe ×2 at 0.0000 0.7538 0.0000; neighbours 6 O at 2.00–2.02 Å
Fe ×1 at 0.5000 0.5000 0.0000; neighbours 6 O at 1.99–2.07 Å
Si ×1 at 0.5000 0.0000 0.0000; neighbours 6 O at 1.75–1.83 Å
O ×2 at 0.7242 0.0000 0.7949; neighbours 1 Si at 1.75 Å, 2 Fe at 2.02 Å, 2 Li at 2.06 Å
O ×4 at 0.7179 0.7679 0.2094; neighbours 1 Si at 1.83 Å, 2 Fe at 1.99–2.02 Å, 2 Li at 2.09–2.28 Å
O ×2 at 0.7704 0.5000 0.7638; neighbours 3 Fe at 2.00–2.07 Å, 3 Li at 2.02–2.19 Å
Volume 138.1 Å³ per formula unit, formation energy -32.08 eV per formula unit

---

MgMn2Ti2O6
Space group P-1 (No. 2), 11 atoms in the conventional cell
Cell: a = 5.160 Å, b = 5.186 Å, c = 5.687 Å, α = 113.08 °, β = 91.16 °, γ = 119.11 °
Mg ×1 at 0.0000 0.0000 0.0000; neighbours 6 O at 2.03–2.08 Å
Ti ×2 at 0.8371 0.6387 0.4760; neighbours 6 O at 1.92–2.24 Å, 1 Ti at 2.76 Å
Mn ×2 at 0.6271 0.2558 0.8916; neighbours 6 O at 2.05–2.63 Å
O ×2 at 0.7836 0.1964 0.2322; neighbours 2 Ti at 2.03–2.11 Å, 1 Mg at 2.03 Å, 2 Mn at 2.07–2.27 Å
O ×2 at 0.4004 0.4490 0.2521; neighbours 2 Ti at 2.05–2.10 Å, 2 Mn at 2.05–2.49 Å, 1 Mg at 2.08 Å
O ×2 at 0.0535 0.8464 0.2676; neighbours 2 Ti at 1.92–2.24 Å, 1 Mg at 2.04 Å, 2 Mn at 2.09–2.63 Å
Volume 118.1 Å³ per formula unit, formation energy -29.46 eV per formula unit

---

C8H25F4IN2O2
Space group C2/m (No. 12), 168 atoms in the conventional cell
Cell: a = 14.509 Å, b = 8.474 Å, c = 13.732 Å, β = 120.50 °
H ×8 at 0.4128 0.2533 0.1339; neighbours 1 C at 1.09 Å
H ×4 at 0.9628 0.5000 0.8145; neighbours 1 C at 1.09 Å
H ×8 at 0.8471 0.6060 0.7934; neighbours 1 C at 1.09 Å
H ×8 at 0.8397 0.6405 0.5260; neighbours 1 C at 1.09 Å
H ×8 at 0.7612 0.8940 0.1148; neighbours 1 C at 1.09 Å
H ×8 at 0.9263 0.8946 0.2914; neighbours 1 C at 1.09 Å
H ×8 at 0.9580 0.6405 0.6605; neighbours 1 C at 1.09 Å
H ×8 at 0.6869 0.6056 0.6106; neighbours 1 C at 1.09 Å
H ×4 at 0.6856 0.5000 0.4976; neighbours 1 C at 1.09 Å
H ×4 at 0.2490 0.5000 0.9961; neighbours 1 C at 1.09 Å
H ×4 at 0.5383 0.5000 0.3035; neighbours 1 C at 1.09 Å
H ×8 at 0.8428 0.7466 0.6404; neighbours 1 C at 1.09 Å
H ×8 at 0.3981 0.3571 0.0135; neighbours 1 C at 1.09 Å
H ×8 at 0.5240 0.3602 0.1438; neighbours 1 C at 1.09 Å
H ×4 at 0.5000 0.7815 0.5000
C ×4 at 0.8759 0.5000 0.7725; neighbours 3 H at 1.09 Å, 1 N at 1.49 Å
C ×8 at 0.8713 0.6432 0.6166; neighbours 3 H at 1.09 Å, 1 N at 1.49 Å
C ×4 at 0.7841 0.0000 0.0873; neighbours 3 H at 1.09 Å, 1 N at 1.49 Å
C ×8 at 0.9373 0.8565 0.1054; neighbours 3 H at 1.09 Å, 1 N at 1.49 Å
C ×4 at 0.9519 0.0000 0.2664; neighbours 3 H at 1.09 Å, 1 N at 1.49 Å
C ×4 at 0.7141 0.5000 0.5877; neighbours 3 H at 1.09 Å, 1 N at 1.49 Å
I ×4 at 0.2898 0.0000 0.2605; neighbours 2 O at 1.77 Å, 2 F at 2.03 Å
N ×4 at 0.8331 0.5000 0.6484; neighbours 4 C at 1.49 Å
N ×4 at 0.9028 0.0000 0.1412; neighbours 4 C at 1.49 Å
O ×8 at 0.7148 0.6631 0.1768; neighbours 1 I at 1.77 Å
F ×4 at 0.3819 0.0000 0.1883; neighbours 1 I at 2.03 Å
F ×4 at 0.7058 0.5000 0.3421; neighbours 1 I at 2.03 Å
F ×8 at 0.4278 0.7804 0.4115
Volume 363.7 Å³ per formula unit, formation energy -18.92 eV per formula unit

---

Mn2O3F
Space group Cmcm (No. 63), 48 atoms in the conventional cell
Cell: a = 6.179 Å, b = 6.454 Å, c = 11.809 Å
Mn ×4 at 0.0000 0.0000 0.0000; neighbours 4 O at 1.89 Å, 2 F at 2.10 Å
Mn ×4 at 0.5000 0.5058 0.2500; neighbours 4 O at 1.89–1.93 Å, 2 F at 2.03 Å
Mn ×8 at 0.5000 0.0252 0.6244; neighbours 5 O at 1.83–1.91 Å, 1 F at 1.96 Å
O ×8 at 0.5000 0.3088 0.6218; neighbours 3 Mn at 1.83–1.93 Å
O ×8 at 0.3085 0.0000 0.0000; neighbours 3 Mn at 1.89 Å
O ×8 at 0.3053 0.9823 0.2500; neighbours 3 Mn at 1.89–1.91 Å
F ×8 at 0.5000 0.2788 0.1309; neighbours 3 Mn at 1.96–2.10 Å
Volume 58.9 Å³ per formula unit, formation energy -12.33 eV per formula unit

---

NiN
Space group P4/mmm (No. 123), 2 atoms in the conventional cell
Cell: a = 2.641 Å, c = 2.963 Å
Ni ×1 at 0.5000 0.5000 0.5000; neighbours 4 N at 1.87 Å
N ×1 at 0.0000 0.0000 0.5000; neighbours 4 Ni at 1.87 Å
Volume 20.7 Å³ per formula unit, formation energy 1.51 eV per formula unit

---

Mg8LaAl4
Space group I4/mmm (No. 139), 26 atoms in the conventional cell
Cell: a = 9.890 Å, c = 5.711 Å
La ×2 at 0.5000 0.5000 0.5000; neighbours 12 Mg at 3.47–3.56 Å, 8 Al at 3.78 Å
Mg ×8 at 0.5000 0.2848 0.0000; neighbours 4 Al at 2.88 Å, 6 Mg at 3.01–3.18 Å, 2 La at 3.56 Å
Mg ×8 at 0.5000 0.8507 0.5000; neighbours 5 Mg at 2.95–3.18 Å, 4 Al at 3.02 Å, 1 La at 3.47 Å
Al ×8 at 0.2500 0.2500 0.2500; neighbours 2 Al at 2.86 Å, 8 Mg at 2.88–3.02 Å, 2 La at 3.78 Å
Volume 279.3 Å³ per formula unit, formation energy -1.65 eV per formula unit

---

CuAlO3
Space group P6_3/mmc (No. 194), 10 atoms in the conventional cell
Cell: a = 3.125 Å, c = 11.049 Å
Al ×2 at 0.0000 0.0000 0.0000; neighbours 6 O at 2.00 Å
Cu ×2 at 0.3333 0.6667 0.2500; neighbours 5 O at 1.80–1.90 Å
O ×4 at 0.6667 0.3333 0.9223; neighbours 1 Cu at 1.90 Å, 3 Al at 2.00 Å
O ×2 at 0.0000 0.0000 0.7500; neighbours 3 Cu at 1.80 Å
Volume 46.7 Å³ per formula unit, formation energy -8.66 eV per formula unit